Crystal structure (computed, from a machine-learned potential, ±3 kJ/mol per atom)

K3V2S4O18
Space group P2_1 (No. 4), 108 atoms in the conventional cell
Cell: a = 8.841 Å, b = 18.192 Å, c = 9.933 Å, β = 90.01 °
K ×2; neighbours 10 O at 2.54–3.53 Å
K ×2; neighbours 10 O at 2.53–3.50 Å
K ×2; neighbours 10 O at 2.70–3.54 Å
K ×2; neighbours 10 O at 2.67–3.53 Å
K ×2; neighbours 9 O at 2.53–3.46 Å
K ×2; neighbours 10 O at 2.56–3.53 Å
V ×2; neighbours 6 O at 1.58–2.38 Å
V ×2; neighbours 6 O at 1.59–2.38 Å
V ×2; neighbours 6 O at 1.57–2.31 Å
V ×2; neighbours 6 O at 1.57–2.31 Å
S ×2; neighbours 4 O at 1.44–1.51 Å
S ×2; neighbours 4 O at 1.44–1.51 Å
S ×2; neighbours 4 O at 1.44–1.51 Å
S ×2; neighbours 4 O at 1.45–1.51 Å
S ×2; neighbours 4 O at 1.43–1.53 Å
S ×2; neighbours 4 O at 1.43–1.54 Å
S ×2; neighbours 4 O at 1.43–1.54 Å
S ×2; neighbours 4 O at 1.43–1.53 Å
O ×2; neighbours 1 V at 1.58 Å, 2 K at 2.92–3.24 Å
O ×2; neighbours 1 V at 1.57 Å, 2 K at 3.30–3.46 Å
O ×2; neighbours 1 S at 1.48 Å, 1 V at 2.00 Å, 1 K at 3.12 Å
O ×2; neighbours 1 S at 1.54 Å, 1 V at 1.86 Å, 1 K at 3.53 Å
O ×2; neighbours 1 S at 1.48 Å, 1 V at 2.00 Å, 1 K at 2.87 Å
O ×2; neighbours 1 S at 1.51 Å, 1 V at 1.91 Å, 1 K at 3.11 Å
O ×2; neighbours 1 S at 1.49 Å, 1 V at 2.02 Å, 1 K at 2.78 Å
O ×2; neighbours 1 S at 1.53 Å, 1 V at 1.92 Å, 1 K at 2.85 Å
O ×2; neighbours 1 S at 1.48 Å, 1 V at 2.02 Å, 1 K at 2.73 Å
O ×2; neighbours 1 S at 1.51 Å, 1 V at 1.94 Å, 1 K at 2.64 Å
O ×2; neighbours 1 S at 1.45 Å, 1 V at 2.38 Å, 1 K at 2.86 Å
O ×2; neighbours 1 S at 1.46 Å, 1 V at 2.31 Å, 1 K at 2.96 Å
O ×2; neighbours 1 V at 1.57 Å, 2 K at 3.30–3.52 Å
O ×2; neighbours 1 V at 1.59 Å, 2 K at 2.94–3.18 Å
O ×2; neighbours 1 S at 1.51 Å, 1 V at 1.92 Å, 1 K at 2.89 Å
O ×2; neighbours 1 S at 1.48 Å, 1 V at 1.99 Å, 1 K at 3.03 Å
O ×2; neighbours 1 S at 1.54 Å, 1 V at 1.86 Å, 1 K at 3.54 Å
O ×2; neighbours 1 S at 1.49 Å, 1 V at 1.99 Å, 1 K at 3.08 Å
O ×2; neighbours 1 S at 1.53 Å, 1 V at 1.92 Å, 1 K at 2.91 Å
O ×2; neighbours 1 S at 1.49 Å, 1 V at 2.02 Å, 1 K at 2.76 Å
O ×2; neighbours 1 S at 1.51 Å, 1 V at 1.95 Å, 1 K at 2.71 Å
O ×2; neighbours 1 S at 1.48 Å, 1 V at 2.00 Å, 1 K at 2.67 Å
O ×2; neighbours 1 S at 1.45 Å, 1 V at 2.31 Å, 1 K at 2.85 Å
O ×2; neighbours 1 S at 1.45 Å, 1 V at 2.38 Å, 1 K at 2.93 Å
O ×2; neighbours 1 S at 1.44 Å, 3 K at 2.69–3.44 Å
O ×2; neighbours 1 S at 1.44 Å, 3 K at 2.70–3.11 Å
O ×2; neighbours 1 S at 1.44 Å, 3 K at 2.72–3.53 Å
O ×2; neighbours 1 S at 1.45 Å, 3 K at 2.67–3.02 Å
O ×2; neighbours 1 S at 1.45 Å, 3 K at 2.68–2.85 Å
O ×2; neighbours 1 S at 1.44 Å, 3 K at 2.72–3.26 Å
O ×2; neighbours 1 S at 1.43 Å, 1 K at 2.54 Å
O ×2; neighbours 1 S at 1.43 Å, 2 K at 2.53–3.53 Å
O ×2; neighbours 1 S at 1.44 Å, 3 K at 2.71–3.18 Å
O ×2; neighbours 1 S at 1.45 Å, 3 K at 2.71–2.84 Å
O ×2; neighbours 1 S at 1.43 Å, 2 K at 2.56–3.50 Å
O ×2; neighbours 1 S at 1.43 Å, 2 K at 2.53–3.51 Å
Volume 399.4 Å³ per formula unit, formation energy -5194 kJ/mol

Crystal structures (±0.05 eV/atom)

### Ti2MnNi
Space group Fm-3m (No. 225), 16 atoms in the conventional cell
Cell: a = 5.984 Å
Ti ×8 at 0.7500 0.2500 0.7500
Mn ×4 at 0.5000 0.0000 0.0000
Ni ×4 at 0.0000 0.0000 0.0000
Volume 53.6 Å³ per formula unit, formation energy -0.296 eV/atom

---

### BeCo2Ge
Space group P4/mmm (No. 123), 4 atoms in the conventional cell
Cell: a = 2.783 Å, c = 5.326 Å
Be ×1 at 0.5000 0.5000 0.0000
Co ×2 at 0.0000 0.0000 0.2393
Ge ×1 at 0.5000 0.5000 0.5000
Volume 41.3 Å³ per formula unit, formation energy -0.207 eV/atom

---

### TbRu3B2
Space group P6/mmm (No. 191), 6 atoms in the conventional cell
Cell: a = 5.467 Å, c = 3.012 Å
Tb ×1 at 0.0000 0.0000 0.0000
B ×2 at 0.3333 0.6667 0.0000
Ru ×3 at 0.5000 0.0000 0.5000
Volume 78.0 Å³ per formula unit, formation energy -0.433 eV/atom